# Mixtures of solids and their lowest-energy products at 0 K (computed)

Cs2S + Li2S: no products of lower energy found

3 PdF4 + 4 Ga ⟶ 3 Pd + 4 GaF3
Formation energies (kJ/mol): PdF4 -547; Ga 0; Pd 0; GaF3 -1135.
ΔE = 3×(0) + 4×(-1135) − 3×(-547) − 4×(0) = -2899 ± 40 kJ/mol

SiI4 + 2 Pb ⟶ Si + 2 PbI2
Formation energies (kJ/mol): SiI4 -207; Pb 0; Si 0; PbI2 -175.
ΔE = 1×(0) + 2×(-175) − 1×(-207) − 2×(0) = -143 ± 13 kJ/mol

NbI5 + CoI2: no products of lower energy found

ScBr3 + YBr3: no products of lower energy found

IrO2 + PdO: no products of lower energy found

19 PtS + 5 Tl2S ⟶ Pt3Tl2 + 8 TlPt2S3
Formation energies (kJ/mol): PtS -79.1; Tl2S -84.1; Pt3Tl2 -76.4; TlPt2S3 -247.1.
ΔE = 1×(-76.4) + 8×(-247.1) − 19×(-79.1) − 5×(-84.1) ≈ -130 ± 90 kJ/mol

SbBr3 + Cr ⟶ Sb + CrBr3
Formation energies (kJ/mol): SbBr3 -251; Cr 0; Sb 0; CrBr3 -388.
ΔE = 1×(0) + 1×(-388) − 1×(-251) − 1×(0) = -137 ± 10 kJ/mol

CrCl3 + Au: no products of lower energy found

CaS + Pm: no products of lower energy found


Cs2S + Re: no products of lower energy found

BeBr2 + Ta: no products of lower energy found

3 YbCl3 + Al → AlCl3 + 3 YbCl2
Formation energies (kJ/mol): YbCl3 -928.6; Al 0.0; AlCl3 -710.7; YbCl2 -768.9.
ΔE = 1×(-710.7) + 3×(-768.9) − 3×(-928.6) − 1×(0.0) ≈ -232 ± 20 kJ/mol